# Distance from A to its nearest neighbours in Å of CaAX2, Fm-3m (calculated)

A \ X  Zn    Cd    Hg
Ce     3.18        3.27
Sm     3.14  3.27
Eu           3.35  3.29
Gd     3.13  3.25  3.21
Ho     3.10        3.18
Yb     3.15  3.29

# CaM, M = Zn, Cd and Hg, space group Pm-3m (No. 221) (±1.2 kcal/mol per atom)

compound	a (Å)	volume per formula unit (Å³)	formation energy (kcal/mol)
CaZn	3.677	49.7	−8
CaCd	3.810	55.3	−14
CaHg	3.732	52.0	−27

# Ca2E, E = Ge, Sn and Pb, space group Fm-3m (No. 225) (±0.05 eV/atom)

compound: Ca2Ge, Ca2Sn, Ca2Pb
a (Å): 7.165, 7.511, 7.533
volume per formula unit (Å³): 91.9, 105.9, 106.9
energy of formation (eV/atom): -0.640, -0.693, -0.632

# Crystal structures (±5 kJ/mol per atom)

### CaYPb2
Space group Cmmm (No. 65), 8 atoms in the conventional cell
Cell: a = 7.226 Å, b = 8.677 Å, c = 3.538 Å
Ca ×2 at 0.5000 0.5000 0.5000; neighbours 8 Pb at 3.33 Å, 2 Ca at 3.54 Å, 4 Y at 3.61–4.34 Å
Y ×2 at 0.5000 0.0000 0.5000; neighbours 8 Pb at 3.33 Å, 2 Y at 3.54 Å, 4 Ca at 3.61–4.34 Å
Pb ×4 at 0.2500 0.7500 0.0000; neighbours 4 Y at 3.33 Å, 4 Ca at 3.33 Å, 4 Pb at 3.54–3.61 Å
Volume 110.9 Å³ per formula unit, formation energy -231 kJ/mol

### CaYbPb2
Space group Fm-3m (No. 225), 16 atoms in the conventional cell
Cell: a = 7.764 Å
Ca ×4 at 0.0000 0.0000 0.0000; neighbours 8 Pb at 3.36 Å, 6 Yb at 3.88 Å
Yb ×4 at 0.5000 0.0000 0.0000; neighbours 8 Pb at 3.36 Å, 6 Ca at 3.88 Å
Pb ×8 at 0.2500 0.7500 0.2500; neighbours 4 Yb at 3.36 Å, 4 Ca at 3.36 Å
Volume 117.0 Å³ per formula unit, formation energy -231 kJ/mol
Same arrangement of atoms: UAu2In, Mg2YLu, CaTbHg2, PrNdZn2

### Ca2ZnPb
Space group Fm-3m (No. 225), 16 atoms in the conventional cell
Cell: a = 7.566 Å
Ca ×8 at 0.2500 0.2500 0.2500; neighbours 4 Pb at 3.28 Å, 4 Zn at 3.28 Å, 6 Ca at 3.78 Å
Zn ×4 at 0.0000 0.0000 0.5000; neighbours 8 Ca at 3.28 Å
Pb ×4 at 0.5000 0.0000 0.5000; neighbours 8 Ca at 3.28 Å
Volume 108.3 Å³ per formula unit, formation energy -183 kJ/mol
Same arrangement of atoms: LiAg2Ga, Eu2PdAg, MgCe2Cd, Yb2CdHg

### Ca3Pd2
Space group R-3 (No. 148), 45 atoms in the conventional cell
Cell: a = 8.884 Å, c = 16.870 Å
Ca ×3 at 0.6667 0.3333 0.3333; neighbours 6 Pd at 3.07 Å, 8 Ca at 3.42–3.54 Å
Ca ×6 at 0.3333 0.6667 0.8696; neighbours 6 Pd at 2.91–3.09 Å, 10 Ca at 3.42–4.11 Å
Ca ×18 at 0.5920 0.9152 0.0735; neighbours 5 Pd at 2.98–3.33 Å, 11 Ca at 3.54–4.14 Å
Pd ×18 at 0.7446 0.6877 0.1005; neighbours 1 Pd at 2.86 Å, 8 Ca at 2.91–3.33 Å
Volume 128.1 Å³ per formula unit, formation energy -272 kJ/mol
Same arrangement of atoms: La3Ir2, Pr3Pt2, Eu3Au2, Nd3Rh2

CaCoSi
Space group P4/nmm (No. 129), 6 atoms in the conventional cell, origin choice 2
Cell: a = 3.955 Å, c = 7.072 Å
Ca ×2 at 0.2500 0.2500 0.3254; neighbours 6 Si at 3.00–3.56 Å, 4 Co at 3.03 Å, 8 Ca at 3.73–3.95 Å
Co ×2 at 0.2500 0.7500 0.0000; neighbours 4 Si at 2.32 Å, 4 Co at 2.80 Å, 4 Ca at 3.03 Å
Si ×2 at 0.2500 0.2500 0.8293; neighbours 4 Co at 2.32 Å, 6 Ca at 3.00–3.56 Å
Volume 55.3 Å³ per formula unit, formation energy -139 kJ/mol
Same arrangement of atoms: CeCoSi, PrCoP, CsMnAs

Ca2WCo
Space group R3m (No. 160), 12 atoms in the conventional cell
Cell: a = 3.996 Å, c = 23.694 Å
Ca ×3 at 0.0000 0.0000 0.5327; neighbours 3 Co at 3.15 Å, 3 W at 3.20 Å, 10 Ca at 4.00–4.39 Å
Ca ×3 at 0.3333 0.6667 0.3846; neighbours 3 W at 3.17 Å, 3 Co at 3.22 Å, 10 Ca at 4.00–4.39 Å
Co ×3 at 0.3333 0.6667 0.6229; neighbours 3 W at 2.31 Å, 6 Ca at 3.15–3.22 Å
W ×3 at 0.6667 0.3333 0.6264; neighbours 3 Co at 2.31 Å, 6 Ca at 3.17–3.20 Å, 6 W at 4.00 Å
Volume 109.2 Å³ per formula unit, formation energy 195 kJ/mol

CaCu2Cr2O8
Space group P2_1/c (No. 14), 52 atoms in the conventional cell
Cell: a = 6.602 Å, b = 8.575 Å, c = 11.968 Å, β = 96.75 °
Ca ×4 at 0.8389 0.1725 0.0196; neighbours 7 O at 2.29–2.63 Å
Cr ×4 at 0.9167 0.4655 0.8346; neighbours 4 O at 1.65–1.68 Å
Cr ×4 at 0.3850 0.0947 0.1345; neighbours 4 O at 1.67 Å
Cu ×4 at 0.2534 0.1821 0.8546; neighbours 5 O at 1.96–2.44 Å
Cu ×4 at 0.5929 0.0525 0.6376; neighbours 4 O at 1.94–2.06 Å
O ×4 at 0.9891 0.2166 0.3717; neighbours 1 Cr at 1.68 Å, 1 Cu at 1.98 Å, 1 Ca at 2.33 Å
O ×4 at 0.2967 0.0031 0.6107; neighbours 1 Cr at 1.65 Å, 1 Cu at 1.99 Å
O ×4 at 0.8229 0.5965 0.4606; neighbours 1 Cr at 1.68 Å, 2 Ca at 2.31–2.41 Å, 1 Cu at 2.44 Å
O ×4 at 0.8955 0.0905 0.6193; neighbours 1 Cr at 1.68 Å, 1 Cu at 2.06 Å, 1 Ca at 2.36 Å
O ×4 at 0.4747 0.9129 0.1230; neighbours 1 Cr at 1.68 Å, 1 Cu at 1.96 Å, 1 Ca at 2.63 Å
O ×4 at 0.6650 0.8693 0.7331; neighbours 1 Cr at 1.68 Å, 2 Cu at 1.97–2.03 Å
O ×4 at 0.1267 0.5243 0.3053; neighbours 1 Cr at 1.67 Å, 1 Cu at 2.02 Å, 1 Ca at 2.44 Å
O ×4 at 0.5480 0.2701 0.5979; neighbours 1 Cr at 1.67 Å, 1 Cu at 1.94 Å, 1 Ca at 2.29 Å
Volume 168.2 Å³ per formula unit, formation energy -2192 kJ/mol

# Ca2X, X = As, Sb and Bi, space group I4/mmm (No. 139) (±1.2 kcal/mol per atom)

compound	a (Å)	c (Å)	volume per formula unit (Å³)	X–Ca distance (Å)	formation energy (kcal/mol)
Ca2As	4.552	15.714	81.4	2.94	-73
Ca2Sb	4.744	16.583	93.3	3.14	-69
Ca2Bi	4.813	16.828	97.4	3.19	-60

# CaQ, Q = Si, Ge and Sn, space group Cmcm (No. 63) (±0.05 eV/atom)

compound: CaSi, CaGe, CaSn
a (Å): 4.538, 4.555, 4.787
b (Å): 10.648, 10.760, 11.448
c (Å): 3.878, 3.991, 4.330
volume per formula unit (Å³): 46.8, 48.9, 59.3
energy of formation (eV/atom): -0.530, -0.672, -0.700

# Polymorphs of Na2CaC2O6 (±1.7 kcal/mol)

A) P1, 129.6 Å³ per formula unit, energy above the lowest 3.0 kcal/mol; a = 5.015 Å, b = 5.058 Å, c = 11.885 Å, α = 82.8 °, β = 82.1 °, γ = 60.5 °
   Na: 7 O at 2.19–3.01 Å
   Ca: 9 O at 2.30–2.67 Å
   C: 3 O at 1.27–1.30 Å
   O: 1 C at 1.27–1.30 Å, 2 to 3 Na at 2.19–3.01 Å, 1 to 2 Ca at 2.30–2.67 Å

B) Pbca, 130.3 Å³ per formula unit, energy above the lowest 0.0 kcal/mol; a = 8.678 Å, b = 12.039 Å, c = 9.979 Å
   Na: 6 to 8 O at 2.29–2.97 Å
   Ca: 9 O at 2.31–2.64 Å
   C: 3 O at 1.28–1.29 Å
   O: 1 C at 1.28–1.29 Å, 2 to 3 Na at 2.29–2.97 Å, 1 to 2 Ca at 2.31–2.64 Å

# Crystal structures (±0.05 eV/atom)

### CaH6C4O6
Space group P-1 (No. 2), 102 atoms in the conventional cell
Cell: a = 5.912 Å, b = 10.182 Å, c = 16.554 Å, α = 107.55 °, β = 100.24 °, γ = 90.19 °
Ca ×2 at 0.2464 0.8777 0.0049
Ca ×2 at 0.5540 0.1804 0.6054
Ca ×2 at 0.0563 0.4225 0.6040
H ×2 at 0.4996 0.6543 0.0426
H ×2 at 0.4701 0.5984 0.9428
H ×2 at 0.8176 0.7403 0.0251
H ×2 at 0.0036 0.6911 0.0861
H ×2 at 0.0441 0.6573 0.7521
H ×2 at 0.4611 0.9188 0.2503
H ×2 at 0.5299 0.7556 0.7936
H ×2 at 0.6902 0.8761 0.7671
H ×2 at 0.6472 0.8204 0.6331
H ×2 at 0.4317 0.6888 0.6071
H ×2 at 0.8745 0.1894 0.3725
H ×2 at 0.0792 0.0773 0.3980
H ×2 at 0.9693 0.9717 0.2057
H ×2 at 0.8263 0.1233 0.2404
H ×2 at 0.0197 0.4807 0.1459
H ×2 at 0.0880 0.6249 0.2137
H ×2 at 0.3589 0.5739 0.1407
H ×2 at 0.6147 0.6070 0.1844
C ×2 at 0.8776 0.7954 0.8590
C ×2 at 0.6964 0.7761 0.7785
C ×2 at 0.7300 0.6641 0.6957
C ×2 at 0.6177 0.7095 0.6184
C ×2 at 0.6936 0.6411 0.5340
C ×2 at 0.6079 0.5257 0.6882
C ×2 at 0.8119 0.1047 0.4684
C ×2 at 0.8948 0.0910 0.3854
C ×2 at 0.7768 0.9742 0.3062
C ×2 at 0.8095 0.0114 0.2251
C ×2 at 0.6198 0.9615 0.1465
C ×2 at 0.8916 0.8385 0.3077
O ×2 at 0.0333 0.7105 0.8613
O ×2 at 0.4923 0.6836 0.9913
O ×2 at 0.8711 0.9008 0.9220
O ×2 at 0.9786 0.7552 0.0527
O ×2 at 0.6663 0.7057 0.4791
O ×2 at 0.7841 0.5268 0.5195
O ×2 at 0.7220 0.4190 0.6741
O ×2 at 0.4012 0.5299 0.6949
O ×2 at 0.9683 0.6488 0.6929
O ×2 at 0.7200 0.0040 0.4820
O ×2 at 0.8365 0.2231 0.5235
O ×2 at 0.6300 0.0030 0.0828
O ×2 at 0.4536 0.8832 0.1464
O ×2 at 0.7727 0.7428 0.3175
O ×2 at 0.0981 0.8331 0.2997
O ×2 at 0.5395 0.9631 0.3105
O ×2 at 0.0660 0.5755 0.1525
O ×2 at 0.5153 0.5690 0.1287
Volume 155.5 Å³ per formula unit, formation energy −1.239 eV/atom

### GeC
Space group P6_3mc (No. 186), 4 atoms in the conventional cell
Cell: a = 3.212 Å, c = 5.287 Å
Ge ×2 at 0.3333 0.6667 0.3749
C ×2 at 0.3333 0.6667 0.0001
Volume 23.6 Å³ per formula unit, formation energy 0.273 eV/atom
Same arrangement of atoms: LiBr, CuH, BBi, CdTe

### Ba3Ru2N4
Space group P2_1/c (No. 14), 36 atoms in the conventional cell
Cell: a = 6.063 Å, b = 10.082 Å, c = 11.854 Å, β = 118.75 °
Ba ×4 at 0.1489 0.8353 0.0717
Ba ×4 at 0.5082 0.1740 0.0882
Ba ×4 at 0.3530 0.5059 0.1035
Ru ×4 at 0.0252 0.5026 0.7682
Ru ×4 at 0.8416 0.7437 0.7437
N ×4 at 0.1057 0.6493 0.8992
N ×4 at 0.2447 0.3618 0.9050
N ×4 at 0.6842 0.5780 0.6492
N ×4 at 0.1776 0.4166 0.6757
Volume 158.8 Å³ per formula unit, formation energy −0.297 eV/atom

### LiB6O9F
Space group Pna2_1 (No. 33), 68 atoms in the conventional cell
Cell: a = 7.528 Å, b = 8.479 Å, c = 10.836 Å
Li ×4 at 0.2362 0.3028 0.2265
B ×4 at 0.8710 0.3925 0.6527
B ×4 at 0.0633 0.3501 0.4838
B ×4 at 0.6002 0.9134 0.6052
B ×4 at 0.3651 0.6112 0.3137
B ×4 at 0.0518 0.8431 0.4866
B ×4 at 0.5436 0.4036 0.3925
O ×4 at 0.7477 0.3282 0.7298
O ×4 at 0.9359 0.7882 0.3988
O ×4 at 0.6395 0.0079 0.4971
O ×4 at 0.3882 0.4973 0.9788
O ×4 at 0.9369 0.2935 0.5640
O ×4 at 0.0682 0.4577 0.1641
O ×4 at 0.8930 0.2449 0.0814
O ×4 at 0.1020 0.2507 0.3859
O ×4 at 0.9162 0.0461 0.3102
F ×4 at 0.7378 0.9317 0.6956
Volume 172.9 Å³ per formula unit, formation energy −2.745 eV/atom

# Polymorphs of CaMg3C4O12 (±3 kcal/mol)

a) R-3, 196.8 Å³ per formula unit, energy above the lowest 0.0 kcal/mol
   Ca: 6 O at 2.35 Å
   Mg: 6 O at 2.06–2.11 Å
   C: 3 O at 1.28 Å
   O: 1 C at 1.28 Å, 1 to 2 Mg at 2.06–2.11 Å, 0 to 1 Ca at 2.35 Å

b) P-1, 197.3 Å³ per formula unit, energy above the lowest 4.6 kcal/mol
   Ca: 6 O at 2.31 Å
   Mg: 6 O at 2.00–2.22 Å
   C: 3 O at 1.28 Å
   O: 1 C at 1.28 Å, 1 to 2 Mg at 2.00–2.22 Å, 0 to 1 Ca at 2.31 Å

c) R32, 200.5 Å³ per formula unit, energy above the lowest 1.4 kcal/mol
   Ca: 12 O at 2.39–3.14 Å
   Mg: 6 O at 2.02–2.09 Å
   C: 3 O at 1.28 Å
   O: 1 C at 1.28 Å, 1 to 2 Mg at 2.02–2.09 Å, 0 to 2 Ca at 2.39–3.14 Å

d) P-1, 196.9 Å³ per formula unit, energy above the lowest 5.0 kcal/mol
   Ca: 6 O at 2.31 Å
   Mg: 6 O at 2.03–2.15 Å
   C: 3 O at 1.27–1.29 Å
   O: 1 C at 1.27–1.29 Å, 1 to 2 Mg at 2.03–2.15 Å, 0 to 1 Ca at 2.31 Å